## Crystal structures (computed, ±0.05 eV per atom)

Er2CoGe6
Space group Amm2 (No. 38), 18 atoms in the conventional cell
Cell: a = 3.994 Å, b = 3.932 Å, c = 21.206 Å
Er ×2 at 0.0000 0.0000 0.7725; neighbours 10 Ge at 2.93–3.16 Å, 6 Er at 3.93–4.01 Å
Er ×2 at 0.0000 0.5000 0.6078; neighbours 10 Ge at 2.99–3.31 Å, 4 Co at 3.06 Å, 6 Er at 3.93–4.01 Å
Co ×2 at 0.5000 0.0000 0.5504; neighbours 5 Ge at 2.27–2.33 Å, 4 Er at 3.06 Å
Ge ×2 at 0.0000 0.5000 0.9939; neighbours 2 Co at 2.33 Å, 5 Ge at 2.48–2.80 Å, 2 Er at 3.11 Å
Ge ×2 at 0.0000 0.5000 0.8770; neighbours 5 Ge at 2.48–2.80 Å, 2 Er at 2.96 Å
Ge ×2 at 0.5000 0.0000 0.9932; neighbours 2 Co at 2.31 Å, 5 Ge at 2.49–2.80 Å, 2 Er at 3.15 Å
Ge ×2 at 0.5000 0.0000 0.8757; neighbours 5 Ge at 2.49–2.80 Å, 2 Er at 2.96 Å
Ge ×2 at 0.5000 0.0000 0.6573; neighbours 1 Co at 2.27 Å, 2 Ge at 2.53 Å, 6 Er at 2.99–3.16 Å
Ge ×2 at 0.5000 0.5000 0.7324; neighbours 2 Ge at 2.53 Å, 6 Er at 2.93–3.31 Å
Volume 166.5 Å³ per formula unit, formation energy −4.72 eV per formula unit

RbBS3
Space group P2_1/c (No. 14), 20 atoms in the conventional cell
Cell: a = 6.968 Å, b = 11.700 Å, c = 5.783 Å, β = 105.73 °
Rb ×4 at 0.7588 0.0788 0.7016; neighbours 12 S at 3.32–4.11 Å
B ×4 at 0.2059 0.2311 0.6782; neighbours 4 S at 1.90–1.95 Å
S ×4 at 0.4375 0.1779 0.1677; neighbours 1 B at 1.95 Å, 1 S at 2.08 Å, 4 Rb at 3.47–4.11 Å
S ×4 at 0.3086 0.4059 0.3466; neighbours 1 B at 1.91 Å, 1 S at 2.08 Å, 4 Rb at 3.44–3.70 Å
S ×4 at 0.0495 0.1939 0.3627; neighbours 2 B at 1.90–1.93 Å, 4 Rb at 3.32–4.04 Å
Volume 113.5 Å³ per formula unit, formation energy −4.42 eV per formula unit

## Crystal structure (±0.7 kcal/mol per atom)

### Rb4MgMo2S4O4
Space group C2 (No. 5), 30 atoms in the conventional cell
Cell: a = 11.388 Å, b = 9.533 Å, c = 7.759 Å, β = 110.71 °
Rb ×4 at 0.8159 0.4730 0.4094; neighbours 2 O at 2.71–2.80 Å, 5 S at 3.30–4.22 Å
Rb ×4 at 0.1949 0.5124 0.0939; neighbours 2 O at 2.68–2.75 Å, 5 S at 3.38–3.90 Å
Mg ×2 at 0.0000 0.8483 0.0000; neighbours 2 O at 2.00 Å, 2 S at 2.45 Å
Mo ×2 at 0.0000 0.8551 0.5000; neighbours 2 O at 1.74 Å, 2 S at 2.37 Å
Mo ×2 at 0.0000 0.1405 0.0000; neighbours 2 O at 1.85 Å, 2 S at 2.23 Å
S ×4 at 0.9974 0.7017 0.7388; neighbours 1 Mo at 2.37 Å, 1 Mg at 2.45 Å, 5 Rb at 3.39–4.22 Å
S ×4 at 0.0254 0.2751 0.7813; neighbours 1 Mo at 2.23 Å, 5 Rb at 3.30–3.90 Å
O ×4 at 0.3581 0.4452 0.4284; neighbours 1 Mo at 1.74 Å, 2 Rb at 2.68–2.71 Å
O ×4 at 0.6242 0.5054 0.0653; neighbours 1 Mo at 1.85 Å, 1 Mg at 2.00 Å, 2 Rb at 2.75–2.80 Å
Volume 394.0 Å³ per formula unit, formation energy -537 kcal/mol